# Lowest-energy products of mixtures of solids, 0 K (computed)

ZnI2 + PI3: no products of lower energy found
Rh2Se3 + MgSe: no products of lower energy found
Tm2O3 + Zr: no products of lower energy found
TmI3 + Al: no products of lower energy found
CaBr2 + Th: no products of lower energy found
CuS + 2 EuS = CuEu2S3   -9 ± 3 kcal/mol

---

PbI2 + PtI4: no products of lower energy found
6 Al2Se3 + 13 Hf → 4 HfAl3 + 9 HfSe2   -389 ± 40 kcal/mol
SnTe + Sr → Sn + SrTe   -80 ± 3 kcal/mol

---

SrBr2 + Ag: no products of lower energy found
4 GeSe + 2 Pb ⟶ 3 Ge + GeSe2 + 2 PbSe   -1.06 ± 0.4 eV
5 VCl5 + 5 Ta ⟶ 2 Ta2Cl5 + TaCl5 + 5 VCl2   -22.93 ± 0.7 eV
Lu2O3 + NiO: no products of lower energy found
CuBr2 + GeBr4: no products of lower energy found
ZnO + MgO: no products of lower energy found
CrCl3 + Cu: no products of lower energy found
EuN + Sm ⟶ Eu + SmN   -0.85 ± 0.3 eV

---

TmCl3 + LuCl3: no products of lower energy found
InBr3 + CsBr: no products of lower energy found

---

HfS2 + SiS2: no products of lower energy found
OsCl4 + 2 Mg -> Os + 2 MgCl2   -1046 ± 13 kJ/mol
OsS2 + SnS2: no products of lower energy found
NiF2 + NbF5: no products of lower energy found
AgF + IrF3: no products of lower energy found
CsBr + 2 SnBr2 -> CsSn2Br5   -33 ± 6 kJ/mol

---

Eu2O3 + 2 PbO2 ⟶ Pb2Eu2O7
Formation energies (eV): Eu2O3 -17.277; PbO2 -2.815; Pb2Eu2O7 -23.879.
ΔE = 1×(-23.879) − 1×(-17.277) − 2×(-2.815) ≈ -0.97 ± 0.18 eV

Ir2S3 + Yb2S3: no products of lower energy found

2 TlI3 + 2 Pr ⟶ Tl + Pr2I5 + TlI
Formation energies (eV): TlI3 -1.34; Pr 0.00; Tl 0.00; Pr2I5 -11.20; TlI -1.28.
ΔE = 1×(0.00) + 1×(-11.20) + 1×(-1.28) − 2×(-1.34) − 2×(0.00) = -9.80 ± 0.2 eV

3 Ag2Te + 2 Cr ⟶ 6 Ag + Cr2Te3
Formation energies (eV): Ag2Te -0.34; Cr 0.00; Ag 0.00; Cr2Te3 -1.77.
ΔE = 6×(0.00) + 1×(-1.77) − 3×(-0.34) − 2×(0.00) = -0.75 ± 0.4 eV

3 GeI2 + 2 IrI3 ⟶ 2 Ir + 3 GeI4
Formation energies (eV): GeI2 -0.93; IrI3 -0.72; Ir 0.00; GeI4 -1.66.
ΔE = 2×(0.00) + 3×(-1.66) − 3×(-0.93) − 2×(-0.72) = -0.75 ± 0.3 eV

PI3 + CdI2: no products of lower energy found

SmI3 + 3 K ⟶ Sm + 3 KI
Formation energies (eV): SmI3 -6.079; K 0.000; Sm 0.000; KI -3.407.
ΔE = 1×(0.000) + 3×(-3.407) − 1×(-6.079) − 3×(0.000) ≈ -4.14 ± 0.14 eV

PrI3 + SnI4: no products of lower energy found